## Crystal structures (computed, ±3 kJ/mol per atom)

### Mg6CrBiO8
Space group P4/mmm (No. 123), 16 atoms in the conventional cell
Cell: a = 4.418 Å, c = 9.015 Å
Mg ×1 at 0.5000 0.5000 0.0000
Mg ×1 at 0.5000 0.5000 0.5000
Mg ×4 at 0.5000 0.0000 0.7685
Cr ×1 at 0.0000 0.0000 0.0000
Bi ×1 at 0.0000 0.0000 0.5000
O ×2 at 0.0000 0.0000 0.7816
O ×2 at 0.5000 0.5000 0.7528
O ×2 at 0.5000 0.0000 0.0000
O ×2 at 0.5000 0.0000 0.5000
Volume 176.0 Å³ per formula unit, formation energy -3553 kJ/mol
Same arrangement of atoms: LiMg6LaO8, SrMg6YO8, KMg6TiO8, NaMg6MnO8

### MgCrBiO5
Space group Pbca (No. 61), 64 atoms in the conventional cell
Cell: a = 5.344 Å, b = 14.979 Å, c = 10.290 Å
Mg ×8 at 0.5627 0.0646 0.8663
Cr ×8 at 0.9458 0.9076 0.8953
Bi ×8 at 0.0131 0.2714 0.3565
O ×8 at 0.8914 0.7980 0.8373
O ×8 at 0.3182 0.4410 0.5310
O ×8 at 0.3054 0.3563 0.2711
O ×8 at 0.5811 0.9704 0.7139
O ×8 at 0.1637 0.6200 0.5171
Volume 103.0 Å³ per formula unit, formation energy -1475 kJ/mol

### Mg14CrBiO16
Space group P1 (No. 1), 32 atoms in the conventional cell
Cell: a = 4.112 Å, b = 8.269 Å, c = 11.117 Å, α = 100.48 °, β = 90.32 °, γ = 90.00 °
Mg ×1 at 0.9984 0.9749 0.5231
Mg ×1 at 0.9984 0.4750 0.5224
Mg ×1 at 0.5042 0.3125 0.9047
Mg ×1 at 0.5042 0.8244 0.9044
Mg ×1 at 0.4984 0.2251 0.5215
Mg ×1 at 0.4984 0.7242 0.5213
Mg ×1 at 0.5014 0.0223 0.7160
Mg ×1 at 0.5015 0.5225 0.7169
Mg ×1 at 0.4955 0.9285 0.3320
Mg ×1 at 0.4955 0.4280 0.3318
Mg ×1 at 0.0014 0.2762 0.7170
Mg ×1 at 0.0014 0.7687 0.7167
Mg ×1 at 0.9955 0.1777 0.3302
Mg ×1 at 0.9955 0.6777 0.3287
Cr ×1 at 0.0047 0.0761 0.9362
Bi ×1 at 0.0052 0.5956 0.0123
O ×1 at 0.0014 0.0219 0.7148
O ×1 at 0.0014 0.5208 0.7100
O ×1 at 0.9954 0.9279 0.3279
O ×1 at 0.9954 0.4264 0.3272
O ×1 at 0.5015 0.2745 0.7217
O ×1 at 0.5015 0.7728 0.7216
O ×1 at 0.4954 0.1771 0.3280
O ×1 at 0.4956 0.6777 0.3287
O ×1 at 0.5045 0.0715 0.9175
O ×1 at 0.5052 0.5739 0.9266
O ×1 at 0.4985 0.9755 0.5245
O ×1 at 0.4984 0.4749 0.5229
O ×1 at 0.0046 0.3140 0.9232
O ×1 at 0.0046 0.8315 0.9230
O ×1 at 0.9984 0.2245 0.5237
O ×1 at 0.9985 0.7258 0.5235
Volume 371.6 Å³ per formula unit, formation energy -8469 kJ/mol


## Crystal structures (±5 kJ/mol per atom)

### PbCrBi12Mo4O34
Space group Pc (No. 7), 104 atoms in the conventional cell
Cell: a = 11.553 Å, b = 5.755 Å, c = 24.626 Å, β = 101.02 °
Cr ×2 at 0.5046 0.4616 0.2519; neighbours 4 O at 1.64–1.67 Å
Bi ×2 at 0.8406 0.4295 0.7571; neighbours 6 O at 2.15–2.86 Å
Bi ×2 at 0.0792 0.5215 0.5910; neighbours 6 O at 2.14–2.77 Å
Bi ×2 at 0.7252 0.9866 0.3423; neighbours 5 O at 2.09–2.56 Å
Bi ×2 at 0.9176 0.4824 0.4088; neighbours 6 O at 2.12–2.67 Å
Bi ×2 at 0.2413 0.4710 0.3971; neighbours 7 O at 2.13–2.89 Å
Bi ×2 at 0.1607 0.4294 0.7464; neighbours 8 O at 2.18–2.91 Å
Bi ×2 at 0.3594 0.9992 0.3182; neighbours 6 O at 2.10–2.72 Å
Bi ×2 at 0.9549 0.0727 0.1728; neighbours 6 O at 2.12–2.80 Å
Bi ×2 at 0.2660 0.9828 0.1555; neighbours 5 O at 2.10–2.90 Å
Bi ×2 at 0.6331 0.9734 0.1816; neighbours 7 O at 2.12–2.83 Å
Bi ×2 at 0.0350 0.0651 0.3260; neighbours 6 O at 2.12–2.84 Å
Bi ×2 at 0.7477 0.4724 0.1025; neighbours 5 O at 2.12–2.80 Å
Mo ×2 at 0.5731 0.4960 0.4205; neighbours 4 O at 1.76–1.77 Å
Mo ×2 at 0.4241 0.5041 0.5802; neighbours 4 O at 1.73–1.80 Å
Mo ×2 at 0.8436 0.9570 0.0152; neighbours 4 O at 1.75–1.79 Å
Mo ×2 at 0.1655 0.0191 0.9847; neighbours 4 O at 1.75–1.78 Å
Pb ×2 at 0.5101 0.9861 0.0091; neighbours 6 O at 2.40–2.81 Å
O ×2 at 0.6111 0.7324 0.7711; neighbours 1 Cr at 1.66 Å, 2 Bi at 2.56–2.83 Å
O ×2 at 0.5171 0.7482 0.0895; neighbours 1 Mo at 1.80 Å, 1 Pb at 2.40 Å, 1 Bi at 2.73 Å
O ×2 at 0.2791 0.0438 0.4477; neighbours 1 Mo at 1.77 Å, 1 Bi at 2.75 Å, 1 Pb at 2.81 Å
O ×2 at 0.5156 0.2447 0.0953; neighbours 1 Mo at 1.79 Å, 1 Pb at 2.58 Å, 1 Bi at 2.77 Å
O ×2 at 0.7614 0.2708 0.6648; neighbours 3 Bi at 2.12–2.46 Å
O ×2 at 0.5172 0.3223 0.7961; neighbours 1 Cr at 1.64 Å, 1 Bi at 2.72 Å
O ×2 at 0.8668 0.2699 0.8452; neighbours 4 Bi at 2.12–2.84 Å
O ×2 at 0.2383 0.7199 0.3329; neighbours 3 Bi at 2.13–2.31 Å
O ×2 at 0.2226 0.2256 0.3288; neighbours 4 Bi at 2.10–2.83 Å
O ×2 at 0.1220 0.2499 0.6511; neighbours 4 Bi at 2.12–2.80 Å
O ×2 at 0.9653 0.1164 0.0490; neighbours 1 Mo at 1.75 Å, 1 Bi at 2.57 Å
O ×2 at 0.3686 0.5191 0.5097; neighbours 1 Mo at 1.73 Å, 1 Bi at 2.89 Å
O ×2 at 0.9983 0.7574 0.2508; neighbours 4 Bi at 2.15–2.62 Å
O ×2 at 0.8619 0.7770 0.8417; neighbours 4 Bi at 2.09–2.86 Å
O ×2 at 0.2277 0.0681 0.0557; neighbours 1 Mo at 1.78 Å, 1 Bi at 2.46 Å
O ×2 at 0.2581 0.8994 0.2404; neighbours 3 Bi at 2.12–2.22 Å
O ×2 at 0.5429 0.7964 0.4239; neighbours 1 Mo at 1.77 Å, 1 Pb at 2.53 Å
O ×2 at 0.6093 0.3721 0.4875; neighbours 1 Mo at 1.77 Å, 1 Pb at 2.47 Å
O ×2 at 0.9320 0.5732 0.6335; neighbours 3 Bi at 2.14–2.25 Å
O ×2 at 0.0896 0.7359 0.4514; neighbours 1 Mo at 1.78 Å, 2 Bi at 2.53–2.84 Å
O ×2 at 0.8697 0.6615 0.0338; neighbours 1 Mo at 1.77 Å, 2 Bi at 2.63–2.77 Å
O ×2 at 0.9973 0.2466 0.2498; neighbours 4 Bi at 2.12–2.67 Å
O ×2 at 0.3750 0.6739 0.7475; neighbours 1 Cr at 1.67 Å, 2 Bi at 2.59–2.84 Å
O ×2 at 0.4457 0.3472 0.3858; neighbours 1 Mo at 1.77 Å, 2 Bi at 2.53–2.67 Å
O ×2 at 0.7607 0.2204 0.1684; neighbours 3 Bi at 2.12–2.38 Å
O ×2 at 0.3027 0.5205 0.1145; neighbours 1 Mo at 1.78 Å, 2 Bi at 2.55–2.90 Å
O ×2 at 0.0574 0.4201 0.3650; neighbours 3 Bi at 2.14–2.25 Å
O ×2 at 0.0729 0.7758 0.9775; neighbours 1 Mo at 1.75 Å, 1 Bi at 2.67 Å
O ×2 at 0.8227 0.0020 0.9432; neighbours 1 Mo at 1.76 Å, 1 Bi at 2.53 Å
O ×2 at 0.1344 0.2322 0.1571; neighbours 4 Bi at 2.10–2.91 Å
O ×2 at 0.7187 0.0583 0.0419; neighbours 1 Mo at 1.79 Å, 1 Pb at 2.43 Å, 1 Bi at 2.80 Å
O ×2 at 0.6935 0.4513 0.3876; neighbours 1 Mo at 1.76 Å, 1 Bi at 2.55 Å
O ×2 at 0.7440 0.8989 0.2591; neighbours 3 Bi at 2.13–2.20 Å
O ×2 at 0.5186 0.4358 0.6914; neighbours 1 Cr at 1.64 Å, 1 Bi at 2.73 Å
Volume 803.6 Å³ per formula unit, formation energy -7727 kJ/mol

---

### CrBiN2
Space group P2_1/m (No. 11), 8 atoms in the conventional cell
Cell: a = 3.627 Å, b = 3.648 Å, c = 9.765 Å, β = 91.31 °
Cr ×2 at 0.2950 0.7500 0.0662; neighbours 5 N at 1.59–2.01 Å
Bi ×2 at 0.2270 0.7500 0.6076; neighbours 2 N at 2.90 Å
N ×2 at 0.7717 0.7500 0.9935; neighbours 4 Cr at 1.88–2.01 Å
N ×2 at 0.3257 0.7500 0.2292; neighbours 1 Cr at 1.59 Å, 2 Bi at 2.90 Å
Volume 64.6 Å³ per formula unit, formation energy 99 kJ/mol

---

### Cr3BiNO12
Space group P-1 (No. 2), 34 atoms in the conventional cell
Cell: a = 6.762 Å, b = 7.219 Å, c = 11.314 Å, α = 99.11 °, β = 102.24 °, γ = 90.12 °
Cr ×2 at 0.8249 0.7415 0.9530; neighbours 4 O at 1.58–1.71 Å
Cr ×2 at 0.2728 0.5204 0.7229; neighbours 4 O at 1.58–1.81 Å
Cr ×2 at 0.4986 0.7724 0.5794; neighbours 4 O at 1.58–1.87 Å
Bi ×2 at 0.3789 0.7470 0.0374; neighbours 8 O at 2.19–2.74 Å
N ×2 at 0.9379 0.0097 0.3394
O ×2 at 0.8435 0.7315 0.8153; neighbours 1 Cr at 1.58 Å
O ×2 at 0.0542 0.7358 0.0432; neighbours 1 Cr at 1.67 Å, 1 Bi at 2.21 Å
O ×2 at 0.7041 0.9328 0.9957; neighbours 1 Cr at 1.66 Å, 2 Bi at 2.45–2.74 Å
O ×2 at 0.6671 0.5630 0.9653; neighbours 1 Cr at 1.71 Å, 2 Bi at 2.25–2.56 Å
O ×2 at 0.6689 0.6718 0.2260; neighbours 1 Cr at 1.60 Å, 1 Bi at 2.70 Å
O ×2 at 0.9410 0.5044 0.3677; neighbours 1 Cr at 1.58 Å
O ×2 at 0.7311 0.3028 0.1615; neighbours 1 Cr at 1.68 Å, 1 Bi at 2.19 Å
O ×2 at 0.5322 0.4227 0.3541; neighbours 2 Cr at 1.73–1.81 Å
O ×2 at 0.5089 0.9862 0.6987; neighbours 1 O at 1.30 Å, 1 Cr at 1.87 Å
O ×2 at 0.6945 0.7673 0.5244; neighbours 1 Cr at 1.58 Å
O ×2 at 0.6927 0.1957 0.5215; neighbours 1 Cr at 1.58 Å
O ×2 at 0.6835 0.0704 0.7492; neighbours 1 O at 1.30 Å, 1 Bi at 2.68 Å
Volume 266.3 Å³ per formula unit, formation energy -1488 kJ/mol

---

### Cr4BiNO14
Space group P2_1/c (No. 14), 80 atoms in the conventional cell
Cell: a = 8.659 Å, b = 16.684 Å, c = 8.368 Å, β = 90.71 °
Cr ×4 at 0.2421 0.3298 0.0775; neighbours 4 O at 1.59–1.75 Å
Cr ×4 at 0.2241 0.4607 0.3656; neighbours 4 O at 1.58–1.77 Å
Cr ×4 at 0.2242 0.8001 0.1192; neighbours 4 O at 1.59–2.05 Å
Cr ×4 at 0.3054 0.9286 0.3995; neighbours 4 O at 1.58–1.74 Å
Bi ×4 at 0.5731 0.6158 0.2904; neighbours 7 O at 2.16–2.90 Å
N ×4 at 0.9364 0.1553 0.2744; neighbours 1 O at 1.16 Å
O ×4 at 0.6451 0.7441 0.8784; neighbours 1 Cr at 1.61 Å, 1 Bi at 2.53 Å
O ×4 at 0.6258 0.4903 0.2409; neighbours 1 Cr at 1.68 Å, 1 Bi at 2.18 Å
O ×4 at 0.7007 0.9103 0.3020; neighbours 2 Cr at 1.75–1.77 Å
O ×4 at 0.7531 0.5975 0.4718; neighbours 1 Cr at 1.68 Å, 1 Bi at 2.18 Å
O ×4 at 0.3212 0.5430 0.3829; neighbours 1 Cr at 1.62 Å, 1 Bi at 2.62 Å
O ×4 at 0.7522 0.3366 0.1791; neighbours 2 Cr at 1.74–1.80 Å
O ×4 at 0.4359 0.5911 0.0357; neighbours 1 Cr at 1.63 Å, 1 Bi at 2.46 Å
O ×4 at 0.1800 0.6855 0.1960; neighbours 1 N at 1.16 Å, 1 Cr at 2.05 Å
O ×4 at 0.0754 0.8340 0.0294; neighbours 1 Cr at 1.59 Å
O ×4 at 0.3842 0.6976 0.5238; neighbours 1 Cr at 1.61 Å, 1 Bi at 2.90 Å
O ×4 at 0.7480 0.6444 0.1170; neighbours 1 Cr at 1.69 Å, 1 Bi at 2.16 Å
O ×4 at 0.9310 0.8059 0.3854; neighbours 1 Cr at 1.59 Å
O ×4 at 0.9527 0.5203 0.6632; neighbours 1 Cr at 1.58 Å
O ×4 at 0.8394 0.4677 0.0169; neighbours 1 Cr at 1.58 Å
Volume 302.2 Å³ per formula unit, formation energy -2419 kJ/mol